Relaxed crystal structures (computed, ±0.7 kcal/mol per atom)

### Mo3WSe6S2
Space group P3m1 (No. 156), 12 atoms in the conventional cell
Cell: a = 3.243 Å, c = 34.166 Å
Mo ×1 at 0.6667 0.3333 0.0962; neighbours 6 Se at 2.51 Å
Mo ×1 at 0.6667 0.3333 0.4685; neighbours 6 S at 2.42 Å
Mo ×1 at 0.0000 0.0000 0.2856; neighbours 6 Se at 2.51 Å
W ×1 at 0.0000 0.0000 0.6526; neighbours 6 Se at 2.52 Å
Se ×1 at 0.6667 0.3333 0.3346; neighbours 3 Mo at 2.51 Å
Se ×1 at 0.6667 0.3333 0.7019; neighbours 3 W at 2.52 Å
Se ×1 at 0.0000 0.0000 0.0472; neighbours 3 Mo at 2.51 Å
Se ×1 at 0.0000 0.0000 0.1453; neighbours 3 Mo at 2.51 Å
Se ×1 at 0.6667 0.3333 0.2365; neighbours 3 Mo at 2.51 Å
Se ×1 at 0.6667 0.3333 0.6033; neighbours 3 W at 2.52 Å
S ×1 at 0.0000 0.0000 0.4236; neighbours 3 Mo at 2.42 Å
S ×1 at 0.0000 0.0000 0.5134; neighbours 3 Mo at 2.42 Å
Volume 311.1 Å³ per formula unit, formation energy −208 kcal/mol

### Mo3WSe2S6
Space group P3m1 (No. 156), 12 atoms in the conventional cell
Cell: a = 3.180 Å, c = 33.774 Å
Mo ×1 at 0.6667 0.3333 0.0993; neighbours 6 S at 2.40 Å
Mo ×1 at 0.0000 0.0000 0.2803; neighbours 6 S at 2.40 Å
Mo ×1 at 0.0000 0.0000 0.6556; neighbours 6 S at 2.40 Å
W ×1 at 0.6667 0.3333 0.4678; neighbours 6 Se at 2.51 Å
Se ×1 at 0.0000 0.0000 0.4172; neighbours 3 W at 2.51 Å
Se ×1 at 0.0000 0.0000 0.5183; neighbours 3 W at 2.51 Å
S ×1 at 0.6667 0.3333 0.3262; neighbours 3 Mo at 2.40 Å
S ×1 at 0.6667 0.3333 0.7015; neighbours 3 Mo at 2.40 Å
S ×1 at 0.0000 0.0000 0.0534; neighbours 3 Mo at 2.40 Å
S ×1 at 0.0000 0.0000 0.1453; neighbours 3 Mo at 2.41 Å
S ×1 at 0.6667 0.3333 0.2343; neighbours 3 Mo at 2.40 Å
S ×1 at 0.6667 0.3333 0.6096; neighbours 3 Mo at 2.41 Å
Volume 295.8 Å³ per formula unit, formation energy −235 kcal/mol